# Crystal structures (computed, machine-learned potential, ±0.07 eV/atom)

Cu4Bi7S12
Space group C2/m (No. 12), 46 atoms in the conventional cell
Cell: a = 17.815 Å, b = 3.913 Å, c = 15.090 Å, β = 101.11 °
Cu ×4 at 0.9093 0.5000 0.0163; neighbours 4 S at 2.32–2.37 Å
Cu ×4 at 0.8443 0.5000 0.3600; neighbours 4 S at 2.24–2.96 Å
Bi ×2 at 0.0000 0.0000 0.5000; neighbours 6 S at 2.78–2.86 Å
Bi ×4 at 0.7576 0.0000 0.1303; neighbours 5 S at 2.58–3.09 Å
Bi ×4 at 0.5043 0.5000 0.2179; neighbours 7 S at 2.64–3.39 Å
Bi ×4 at 0.6701 0.0000 0.4049; neighbours 6 S at 2.72–3.06 Å
S ×4 at 0.8378 0.0000 0.0048; neighbours 2 Cu at 2.32 Å, 3 Bi at 2.58–3.09 Å
S ×4 at 0.5292 0.0000 0.1099; neighbours 2 Cu at 2.32–2.37 Å, 2 Bi at 2.64 Å
S ×4 at 0.8483 0.5000 0.2124; neighbours 1 Cu at 2.24 Å, 4 Bi at 2.68–3.39 Å
S ×4 at 0.6574 0.5000 0.2781; neighbours 3 Bi at 2.70 Å
S ×4 at 0.5123 0.0000 0.3724; neighbours 5 Bi at 2.76–3.03 Å, 1 Cu at 2.96 Å
S ×4 at 0.8375 0.0000 0.4412; neighbours 2 Cu at 2.32 Å, 4 Bi at 2.86–3.06 Å
Volume 516.2 Å³ per formula unit, formation energy -0.284 eV/atom

Cu3BiS3
Space group P2_12_12_1 (No. 19), 28 atoms in the conventional cell
Cell: a = 6.635 Å, b = 7.634 Å, c = 10.462 Å
Cu ×4 at 0.3717 0.6378 0.0901; neighbours 3 S at 2.26–2.30 Å
Cu ×4 at 0.4359 0.8189 0.3989; neighbours 3 S at 2.24–2.30 Å
Cu ×4 at 0.5239 0.9418 0.0366; neighbours 3 S at 2.25–2.34 Å
Bi ×4 at 0.8792 0.6939 0.2565; neighbours 4 S at 2.58–3.38 Å
S ×4 at 0.6192 0.9468 0.2449; neighbours 3 Cu at 2.24–2.27 Å, 1 Bi at 2.59 Å
S ×4 at 0.0966 0.8187 0.0719; neighbours 3 Cu at 2.28–2.34 Å, 2 Bi at 2.59–3.38 Å
S ×4 at 0.1000 0.8205 0.4367; neighbours 3 Cu at 2.25–2.30 Å, 1 Bi at 2.58 Å
Volume 132.5 Å³ per formula unit, formation energy -0.304 eV/atom

CuBi5S8
Space group C2 (No. 5), 28 atoms in the conventional cell
Cell: a = 13.097 Å, b = 4.018 Å, c = 13.998 Å, β = 115.00 °
Cu ×2 at 0.5000 0.2001 0.5000; neighbours 4 S at 2.34 Å
Bi ×4 at 0.3437 0.9953 0.1537; neighbours 6 S at 2.62–3.16 Å
Bi ×4 at 0.2110 0.5297 0.3615; neighbours 6 S at 2.58–3.33 Å
Bi ×2 at 0.5000 0.4939 0.0000; neighbours 6 S at 2.78–2.82 Å
S ×4 at 0.1636 0.4874 0.0749; neighbours 5 Bi at 2.78–3.16 Å
S ×4 at 0.4960 0.4889 0.1984; neighbours 4 Bi at 2.69–3.33 Å
S ×4 at 0.3551 0.9997 0.3454; neighbours 1 Cu at 2.34 Å, 3 Bi at 2.62–2.92 Å
S ×4 at 0.6266 0.4926 0.4522; neighbours 1 Cu at 2.35 Å, 3 Bi at 2.58–2.95 Å
Volume 333.8 Å³ per formula unit, formation energy -0.291 eV/atom

Cu6BiSe6
Space group Pnma (No. 62), 52 atoms in the conventional cell
Cell: a = 9.478 Å, b = 4.006 Å, c = 26.847 Å
Cu ×4 at 0.4284 0.7500 0.4777; neighbours 4 Se at 2.40–2.50 Å
Cu ×4 at 0.4734 0.7500 0.3849; neighbours 4 Se at 2.36–2.45 Å
Cu ×4 at 0.3046 0.7500 0.7131; neighbours 4 Se at 2.37–2.85 Å
Cu ×4 at 0.7171 0.7500 0.9459; neighbours 4 Se at 2.46–2.50 Å
Cu ×4 at 0.4200 0.7500 0.0007; neighbours 4 Se at 2.39–2.77 Å
Cu ×4 at 0.3539 0.7500 0.2399; neighbours 4 Se at 2.40–2.54 Å
Bi ×4 at 0.3932 0.7500 0.8599; neighbours 7 Se at 2.71–3.48 Å
Se ×4 at 0.3648 0.7500 0.1020; neighbours 1 Se at 2.41 Å, 3 Cu at 2.50–2.77 Å, 2 Bi at 3.21 Å
Se ×4 at 0.1860 0.7500 0.1661; neighbours 4 Cu at 2.37–2.54 Å, 1 Se at 2.41 Å
Se ×4 at 0.9745 0.7500 0.9342; neighbours 6 Cu at 2.40–2.50 Å
Se ×4 at 0.2874 0.7500 0.3265; neighbours 2 Cu at 2.36–2.41 Å, 2 Bi at 2.78 Å
Se ×4 at 0.1676 0.7500 0.4636; neighbours 5 Cu at 2.39–2.53 Å, 2 Bi at 3.48 Å
Se ×4 at 0.0087 0.7500 0.7325; neighbours 4 Cu at 2.40–2.85 Å, 1 Bi at 2.71 Å
Volume 254.8 Å³ per formula unit, formation energy -0.251 eV/atom

Tb5CuBi3
Space group P6_3/mcm (No. 193), 18 atoms in the conventional cell
Cell: a = 9.212 Å, c = 6.367 Å
Tb ×4 at 0.3333 0.6667 0.0000; neighbours 8 Tb at 3.18–3.81 Å, 6 Bi at 3.27 Å
Tb ×6 at 0.7413 0.0000 0.7500; neighbours 2 Cu at 2.87 Å, 5 Bi at 3.13–3.39 Å, 10 Tb at 3.81–4.13 Å
Cu ×2 at 0.0000 0.0000 0.0000; neighbours 6 Tb at 2.87 Å, 2 Cu at 3.18 Å
Bi ×6 at 0.3855 0.0000 0.7500; neighbours 9 Tb at 3.13–3.39 Å
Volume 234.0 Å³ per formula unit, formation energy -0.829 eV/atom

Ti5CuBi3
Space group P6_3/mcm (No. 193), 18 atoms in the conventional cell
Cell: a = 8.296 Å, c = 5.598 Å
Ti ×6 at 0.0000 0.7339 0.2500; neighbours 2 Cu at 2.61 Å, 5 Bi at 2.81–2.96 Å, 10 Ti at 3.39–3.82 Å
Ti ×4 at 0.6667 0.3333 0.0000; neighbours 8 Ti at 2.80–3.39 Å, 6 Bi at 2.94 Å
Cu ×2 at 0.0000 0.0000 0.0000; neighbours 6 Ti at 2.61 Å, 2 Cu at 2.80 Å, 6 Bi at 3.46 Å
Bi ×6 at 0.0000 0.3818 0.2500; neighbours 9 Ti at 2.81–2.96 Å, 2 Bi at 3.42 Å, 2 Cu at 3.46 Å
Volume 166.8 Å³ per formula unit, formation energy -0.251 eV/atom

UCuBi2
Space group P4/nmm (No. 129), 8 atoms in the conventional cell, origin choice 2
Cell: a = 4.496 Å, c = 9.637 Å
U ×2 at 0.2500 0.2500 0.7395; neighbours 4 Cu at 3.22 Å, 9 Bi at 3.26–3.89 Å, 4 U at 4.50 Å
Cu ×2 at 0.7500 0.2500 0.5000; neighbours 4 Bi at 2.75 Å, 4 Cu at 3.18 Å, 4 U at 3.22 Å
Bi ×2 at 0.7500 0.2500 0.0000; neighbours 4 Bi at 3.18 Å, 4 U at 3.37 Å
Bi ×2 at 0.2500 0.2500 0.3363; neighbours 4 Cu at 2.75 Å, 5 U at 3.26–3.89 Å
Volume 97.4 Å³ per formula unit, formation energy -0.263 eV/atom

YbCuBi
Space group P6_3/mmc (No. 194), 6 atoms in the conventional cell
Cell: a = 4.539 Å, c = 8.043 Å
Yb ×2 at 0.0000 0.0000 0.0000; neighbours 6 Cu at 3.30 Å, 6 Bi at 3.30 Å, 8 Yb at 4.02–4.54 Å
Cu ×2 at 0.3333 0.6667 0.7500; neighbours 3 Bi at 2.62 Å, 6 Yb at 3.30 Å
Bi ×2 at 0.6667 0.3333 0.7500; neighbours 3 Cu at 2.62 Å, 6 Yb at 3.30 Å
Volume 71.7 Å³ per formula unit, formation energy -0.621 eV/atom


# Crystal structures (±5 kJ/mol per atom)

Dy5Bi3
Space group Pnma (No. 62), 32 atoms in the conventional cell
Cell: a = 8.105 Å, b = 9.421 Å, c = 11.858 Å
Dy ×4 at 0.8513 0.2500 0.2143
Dy ×8 at 0.1942 0.0622 0.0598
Dy ×4 at 0.9758 0.7500 0.4917
Dy ×4 at 0.8147 0.7500 0.2205
Bi ×4 at 0.9079 0.2500 0.9563
Bi ×8 at 0.0656 0.4968 0.3252
Volume 226.4 Å³ per formula unit, formation energy -676 kJ/mol

KEuDyBiO6
Space group F-43m (No. 216), 40 atoms in the conventional cell
Cell: a = 8.386 Å
K ×4 at 0.7500 0.7500 0.7500
Eu ×4 at 0.2500 0.2500 0.2500
Dy ×4 at 0.0000 0.0000 0.0000
Bi ×4 at 0.5000 0.5000 0.5000
O ×24 at 0.7437 0.0000 0.0000
Volume 147.5 Å³ per formula unit, formation energy -2154 kJ/mol
Same arrangement of atoms: CaEuNbWO6, BaSrCoPrO6, NaSrYWO6, CaEuZrVO6

KEuDyBiO6
Space group P4_2 (No. 77), 40 atoms in the conventional cell
Cell: a = 8.383 Å, c = 8.191 Å
K ×2 at 0.0000 0.0000 0.5089
K ×2 at 0.5000 0.5000 0.5044
Eu ×2 at 0.5000 0.0000 0.9951
Eu ×2 at 0.0000 0.5000 0.9228
Dy ×4 at 0.2423 0.7423 0.2446
Bi ×4 at 0.7458 0.2460 0.7483
O ×4 at 0.9907 0.7420 0.3210
O ×4 at 0.0065 0.7245 0.7002
O ×4 at 0.2370 0.4909 0.3220
O ×4 at 0.2305 0.5068 0.7013
O ×4 at 0.1897 0.6900 0.9879
O ×4 at 0.8100 0.6904 0.0091
Volume 143.9 Å³ per formula unit, formation energy -2390 kJ/mol
Same arrangement of atoms: KSrNdWO6, KPrEuWO6, KNdEuWO6, KSmEuSbO6